# Crystal structure (computed, from a machine-learned potential, ±5 kJ/mol per atom)

PtBi
Space group P6_3/mmc (No. 194), 4 atoms in the conventional cell
Cell: a = 3.671 Å, c = 7.557 Å
Bi ×2 at 0.0000 0.0000 0.0000
Pt ×2 at 0.3333 0.6667 0.2500
Volume 44.1 Å³ per formula unit, formation energy 29 kJ/mol